Mixtures of solids and their lowest-energy products at 0 K (computed, machine-learned potential)

2 CrCl3 + 3 Ca ⟶ 2 Cr + 3 CaCl2
Formation energies (kcal/mol): CrCl3 -132.2; Ca 0.0; Cr 0.0; CaCl2 -191.4.
ΔE = 2×(0.0) + 3×(-191.4) − 2×(-132.2) − 3×(0.0) ≈ -310 ± 5 kcal/mol

BaSe + Ni: no products of lower energy found

CdBr2 + Ir: no products of lower energy found

CeN + PrN: no products of lower energy found

NiI2 + TmI3: no products of lower energy found

4 PtS2 + 8 Zn ⟶ PtS + Pt3Zn + 7 ZnS
Formation energies (kcal/mol): PtS2 -25.6; Zn 0.0; PtS -18.9; Pt3Zn -32.2; ZnS -48.3.
ΔE = 1×(-18.9) + 1×(-32.2) + 7×(-48.3) − 4×(-25.6) − 8×(0.0) ≈ -287 ± 16 kcal/mol

3 MnTe + 2 Dy ⟶ 3 Mn + Dy2Te3
Formation energies (kcal/mol): MnTe -27.3; Dy 0.0; Mn 0.0; Dy2Te3 -190.6.
ΔE = 3×(0.0) + 1×(-190.6) − 3×(-27.3) − 2×(0.0) ≈ -109 ± 7 kcal/mol

TbF3 + 3 CsF ⟶ Cs3TbF6
Formation energies (kcal/mol): TbF3 -405.9; CsF -132.7; Cs3TbF6 -804.7.
ΔE = 1×(-804.7) − 1×(-405.9) − 3×(-132.7) ≈ -1 ± 1.7 kcal/mol

SbCl3 + 2 PbCl4 -> Cl2 + 2 PbCl2 + SbCl5   −25 ± 6 kcal/mol
MgBr2 + Sn: no products of lower energy found
BF3 + TlF -> TlBF4   −29 ± 1 kcal/mol